Relaxed crystal structures (computed, machine-learned potential, ±1.2 kcal/mol per atom)

K2CuZr2O6F12
Space group P1 (No. 1), 46 atoms in the conventional cell
Cell: a = 6.076 Å, b = 8.071 Å, c = 14.589 Å, α = 89.71 °, β = 89.45 °, γ = 78.79 °
K ×1 at 0.5191 0.8037 0.6388; neighbours 6 F at 2.55–3.13 Å, 2 O at 3.09–3.44 Å
K ×1 at 0.9818 0.6866 0.1329; neighbours 7 F at 2.56–3.43 Å, 2 O at 2.83–3.00 Å
K ×1 at 0.5888 0.0593 0.3129; neighbours 5 F at 2.56–2.72 Å, 5 O at 2.85–3.40 Å
K ×1 at 0.9188 0.4284 0.8093; neighbours 5 F at 2.57–2.67 Å, 6 O at 2.77–3.51 Å
Zr ×1 at 0.4148 0.6839 0.9366; neighbours 7 F at 1.96–2.22 Å
Zr ×1 at 0.0920 0.8010 0.4392; neighbours 7 F at 1.97–2.21 Å
Zr ×1 at 0.6441 0.2921 0.0470; neighbours 7 F at 1.96–2.19 Å
Zr ×1 at 0.8760 0.1961 0.5473; neighbours 7 F at 1.96–2.21 Å
Cu ×1 at 0.4023 0.4472 0.4974; neighbours 5 F at 1.86–2.20 Å
Cu ×1 at 0.1408 0.0618 0.0074; neighbours 5 F at 1.87–2.17 Å
O ×1 at 0.4436 0.2995 0.7355; neighbours 2 O at 1.26 Å, 2 K at 3.33–3.44 Å
O ×1 at 0.1266 0.2836 0.3001; neighbours 1 O at 1.26 Å, 1 K at 3.04 Å
O ×1 at 0.4202 0.6584 0.2304; neighbours 1 O at 1.20 Å, 1 K at 3.00 Å
O ×1 at 0.9393 0.8455 0.7468; neighbours 1 O at 1.27 Å, 2 K at 3.09–3.51 Å
O ×1 at 0.8320 0.8995 0.8191; neighbours 2 O at 1.26 Å, 1 K at 3.44 Å
O ×1 at 0.5433 0.7527 0.2095; neighbours 1 O at 1.20 Å, 2 K at 2.83–2.96 Å
O ×1 at 0.0504 0.1915 0.2437; neighbours 2 O at 1.26 Å, 2 K at 3.33–3.40 Å
O ×1 at 0.3667 0.2022 0.7901; neighbours 1 O at 1.26 Å, 1 K at 2.98 Å
O ×1 at 0.6956 0.5629 0.3868
O ×1 at 0.1796 0.0547 0.2200; neighbours 1 O at 1.27 Å, 1 K at 2.85 Å
O ×1 at 0.3183 0.4411 0.7185; neighbours 1 O at 1.27 Å, 1 K at 2.77 Å
O ×1 at 0.8345 0.0494 0.8423; neighbours 1 O at 1.26 Å, 1 K at 3.23 Å
F ×1 at 0.8140 0.7636 0.4988; neighbours 1 Zr at 1.97 Å, 1 K at 2.68 Å
F ×1 at 0.6997 0.7105 0.9919; neighbours 1 Zr at 1.97 Å, 1 K at 2.67 Å
F ×1 at 0.1117 0.3214 0.5011; neighbours 1 Zr at 2.02 Å, 1 Cu at 2.20 Å
F ×1 at 0.4153 0.1560 0.9982; neighbours 1 Cu at 1.97 Å, 1 Zr at 2.07 Å
F ×1 at 0.2726 0.9149 0.8878; neighbours 1 Zr at 2.02 Å, 1 Cu at 2.17 Å
F ×1 at 0.2299 0.5624 0.3923; neighbours 1 Cu at 1.99 Å, 1 Zr at 2.06 Å
F ×1 at 0.8543 0.0541 0.0696; neighbours 1 Cu at 1.97 Å, 1 Zr at 2.12 Å, 1 K at 3.06 Å
F ×1 at 0.6574 0.4249 0.5811; neighbours 1 Cu at 1.96 Å, 1 Zr at 2.11 Å, 1 K at 3.13 Å
F ×1 at 0.1381 0.6034 0.9085; neighbours 1 Zr at 1.96 Å, 2 K at 2.58–3.43 Å
F ×1 at 0.3768 0.8708 0.4069; neighbours 1 Zr at 1.97 Å, 1 K at 2.56 Å
F ×1 at 0.8300 0.4137 0.1199; neighbours 1 Zr at 1.96 Å, 1 K at 2.56 Å
F ×1 at 0.6569 0.0759 0.6042; neighbours 1 Zr at 1.97 Å, 1 K at 2.55 Å
F ×1 at 0.5788 0.4172 0.9190; neighbours 2 Zr at 2.12–2.20 Å, 1 K at 2.62 Å
F ×1 at 0.9396 0.0605 0.4197; neighbours 2 Zr at 2.14–2.16 Å, 1 K at 2.65 Å
F ×1 at 0.4007 0.5185 0.0576; neighbours 2 Zr at 2.12–2.22 Å, 1 K at 2.85 Å
F ×1 at 0.1065 0.9635 0.5595; neighbours 2 Zr at 2.12–2.21 Å, 1 K at 2.84 Å
F ×1 at 0.2540 0.6495 0.5503; neighbours 1 Cu at 1.87 Å, 1 Zr at 2.15 Å, 1 K at 2.58 Å
F ×1 at 0.2671 0.8422 0.0491; neighbours 1 Cu at 1.89 Å, 1 Zr at 2.16 Å, 1 K at 2.62 Å
F ×1 at 0.5984 0.2615 0.4487; neighbours 1 Cu at 1.86 Å, 1 Zr at 2.21 Å, 1 K at 2.58 Å
F ×1 at 0.9543 0.2602 0.9661; neighbours 1 Cu at 1.87 Å, 1 Zr at 2.19 Å, 1 K at 2.64 Å
F ×1 at 0.5482 0.6694 0.8105; neighbours 1 Zr at 2.00 Å, 2 K at 2.67–2.72 Å
F ×1 at 0.9627 0.8120 0.3136; neighbours 1 Zr at 2.00 Å, 2 K at 2.72–2.82 Å
F ×1 at 0.5139 0.2401 0.1650; neighbours 1 Zr at 1.97 Å, 1 K at 2.59 Å
F ×1 at 0.9906 0.2328 0.6688; neighbours 1 Zr at 1.96 Å, 1 K at 2.57 Å
Volume 350.9 Å³ per formula unit, formation energy -1249 kcal/mol

CeScS3
Space group Pnma (No. 62), 20 atoms in the conventional cell
Cell: a = 7.144 Å, b = 9.518 Å, c = 6.471 Å
Ce ×4 at 0.4032 0.7500 0.4646; neighbours 8 S at 2.82–3.32 Å
Sc ×4 at 0.5000 0.5000 0.0000; neighbours 6 S at 2.52–2.58 Å
S ×8 at 0.6874 0.5598 0.3223; neighbours 2 Sc at 2.54–2.58 Å, 3 Ce at 2.87–3.32 Å
S ×4 at 0.4649 0.2500 0.1235; neighbours 2 Sc at 2.52 Å, 2 Ce at 2.82 Å
Volume 110.0 Å³ per formula unit, formation energy -273 kcal/mol

NiSO10
Space group P2_1 (No. 4), 48 atoms in the conventional cell
Cell: a = 9.650 Å, b = 5.015 Å, c = 15.258 Å, β = 90.00 °
Ni ×2 at 0.1524 0.6829 0.6448; neighbours 4 O at 1.70–1.84 Å
Ni ×2 at 0.3469 0.3171 0.1446; neighbours 4 O at 1.70–1.84 Å
S ×2 at 0.9710 0.0274 0.6135; neighbours 4 O at 1.42–1.56 Å
S ×2 at 0.5284 0.9727 0.1134; neighbours 4 O at 1.42–1.56 Å
O ×2 at 0.0870 0.8975 0.5570; neighbours 1 S at 1.56 Å, 1 Ni at 1.83 Å
O ×2 at 0.4124 0.1024 0.0569; neighbours 1 S at 1.56 Å, 1 Ni at 1.83 Å
O ×2 at 0.9915 0.3640 0.3029; neighbours 1 S at 1.56 Å, 1 Ni at 1.84 Å
O ×2 at 0.5093 0.6353 0.8029; neighbours 1 S at 1.56 Å, 1 Ni at 1.84 Å
O ×2 at 0.8378 0.9614 0.5809; neighbours 1 S at 1.42 Å
O ×2 at 0.6616 0.0387 0.0809; neighbours 1 S at 1.42 Å
O ×2 at 0.0004 0.8041 0.3713; neighbours 1 S at 1.43 Å
O ×2 at 0.5002 0.1952 0.8714; neighbours 1 S at 1.44 Å
O ×2 at 0.4936 0.9883 0.6363; neighbours 1 O at 1.21 Å
O ×2 at 0.0058 0.0131 0.1351; neighbours 1 O at 1.21 Å
O ×2 at 0.3294 0.9822 0.3709; neighbours 1 O at 1.21 Å
O ×2 at 0.1718 0.0179 0.8701; neighbours 1 O at 1.20 Å
O ×2 at 0.2877 0.5547 0.5860; neighbours 1 Ni at 1.71 Å
O ×2 at 0.2118 0.4454 0.0857; neighbours 1 Ni at 1.71 Å
O ×2 at 0.7836 0.0322 0.2637; neighbours 1 Ni at 1.70 Å
O ×2 at 0.7170 0.9679 0.7639; neighbours 1 Ni at 1.70 Å
O ×2 at 0.6385 0.4885 0.5527; neighbours 1 O at 1.21 Å
O ×2 at 0.8603 0.5127 0.0542; neighbours 1 O at 1.20 Å
O ×2 at 0.6045 0.5913 0.3279; neighbours 1 O at 1.21 Å
O ×2 at 0.8968 0.4082 0.8286; neighbours 1 O at 1.21 Å
Volume 184.6 Å³ per formula unit, formation energy -94 kcal/mol

HfTiO4
Space group P2_12_12 (No. 18), 12 atoms in the conventional cell
Cell: a = 4.692 Å, b = 5.072 Å, c = 5.612 Å
Hf ×2 at 0.0000 0.0000 0.0797; neighbours 6 O at 2.01–2.18 Å
Ti ×2 at 0.0000 0.5000 0.4282; neighbours 6 O at 1.88–2.04 Å
O ×4 at 0.7186 0.1606 0.8514; neighbours 2 Hf at 2.01–2.04 Å, 1 Ti at 2.04 Å
O ×4 at 0.2625 0.3243 0.6262; neighbours 2 Ti at 1.88–2.01 Å, 1 Hf at 2.18 Å
Volume 66.8 Å³ per formula unit, formation energy -488 kcal/mol

CaH2CO4
Space group P3_1 (No. 144), 24 atoms in the conventional cell
Cell: a = 6.047 Å, c = 7.499 Å
Ca ×3 at 0.3841 0.0609 0.6631; neighbours 8 O at 2.38–2.49 Å
H ×3 at 0.2193 0.7723 0.2374; neighbours 1 O at 0.98 Å
H ×3 at 0.1327 0.2544 0.4136; neighbours 1 O at 0.98 Å
C ×3 at 0.9174 0.6124 0.7074; neighbours 3 O at 1.27–1.29 Å
O ×3 at 0.4866 0.8730 0.4081; neighbours 1 C at 1.29 Å, 2 Ca at 2.42–2.46 Å
O ×3 at 0.8625 0.0761 0.2701; neighbours 1 C at 1.29 Å, 2 Ca at 2.44–2.47 Å
O ×3 at 0.0680 0.7253 0.1646; neighbours 2 H at 0.98 Å, 2 Ca at 2.45–2.49 Å
O ×3 at 0.5487 0.2616 0.1182; neighbours 1 C at 1.27 Å, 2 Ca at 2.38–2.46 Å
Volume 79.2 Å³ per formula unit, formation energy -368 kcal/mol

PbFeO3
Space group Pm-3m (No. 221), 5 atoms in the conventional cell
Cell: a = 3.849 Å
Fe ×1 at 0.5000 0.5000 0.5000; neighbours 6 O at 1.92 Å
Pb ×1 at 0.0000 0.0000 0.0000; neighbours 12 O at 2.72 Å
O ×3 at 0.5000 0.5000 0.0000; neighbours 2 Fe at 1.92 Å, 4 Pb at 2.72 Å
Volume 57.0 Å³ per formula unit, formation energy -141 kcal/mol
Same arrangement of atoms: LiSmO3, CsAuBr3, BiNbO3, KAlO3

CaRh2In
Space group P4/mmm (No. 123), 4 atoms in the conventional cell
Cell: a = 4.569 Å, c = 3.293 Å
Ca ×1 at 0.5000 0.5000 0.0000; neighbours 8 Rh at 2.82 Å, 4 In at 3.23 Å, 2 Ca at 3.29 Å
In ×1 at 0.0000 0.0000 0.0000; neighbours 8 Rh at 2.82 Å, 4 Ca at 3.23 Å, 2 In at 3.29 Å
Rh ×2 at 0.5000 0.0000 0.5000; neighbours 4 Ca at 2.82 Å, 4 In at 2.82 Å, 6 Rh at 3.23–3.29 Å
Volume 68.7 Å³ per formula unit, formation energy -39 kcal/mol
Same arrangement of atoms: Nb2CrRu, TiCrTc2, Pd2CdTl, Hf2MnOs

Eu2ZnTl
Space group Fm-3m (No. 225), 16 atoms in the conventional cell
Cell: a = 7.776 Å
Eu ×8 at 0.7500 0.2500 0.7500; neighbours 4 Zn at 3.37 Å, 4 Tl at 3.37 Å, 6 Eu at 3.89 Å
Tl ×4 at 0.5000 0.5000 0.5000; neighbours 8 Eu at 3.37 Å
Zn ×4 at 0.5000 0.5000 0.0000; neighbours 8 Eu at 3.37 Å
Volume 117.6 Å³ per formula unit, formation energy -37 kcal/mol
Same arrangement of atoms: Ac2CdGa, Pu2AuSb, Y2AuGa, Yb2AgHg

CuHo3SnS7
Space group P6_3 (No. 173), 24 atoms in the conventional cell
Cell: a = 9.617 Å, c = 6.174 Å
Ho ×6 at 0.6393 0.8469 0.7745; neighbours 8 S at 2.70–3.66 Å
Cu ×2 at 0.0000 0.0000 0.6497; neighbours 3 S at 2.23 Å
Sn ×2 at 0.3333 0.6667 0.3395; neighbours 4 S at 2.37–2.39 Å
S ×6 at 0.4402 0.9191 0.5197; neighbours 1 Sn at 2.39 Å, 3 Ho at 2.82–3.11 Å
S ×6 at 0.8527 0.7347 0.6962; neighbours 1 Cu at 2.23 Å, 4 Ho at 2.70–3.66 Å
S ×2 at 0.3333 0.6667 0.9564; neighbours 1 Sn at 2.37 Å, 3 Ho at 2.80 Å
Volume 247.3 Å³ per formula unit, formation energy -470 kcal/mol
Same arrangement of atoms: CuTb3SnSe7, CuGd3SnS7, BeLa3AlS7

RbMn4O8
Space group I4/m (No. 87), 26 atoms in the conventional cell
Cell: a = 9.779 Å, c = 2.907 Å
Rb ×2 at 0.0000 0.0000 0.5000; neighbours 12 O at 2.89–3.29 Å
Mn ×8 at 0.1655 0.6514 0.0000; neighbours 6 O at 1.89–1.94 Å
O ×8 at 0.1664 0.4581 0.0000; neighbours 3 Mn at 1.89 Å, 1 Rb at 3.29 Å
O ×8 at 0.7032 0.3456 0.5000; neighbours 3 Mn at 1.94 Å, 2 Rb at 2.89 Å
Volume 139.0 Å³ per formula unit, formation energy -591 kcal/mol
Same arrangement of atoms: KCr4O8, KMn4O8, RbCr4O8

LiTbHg2
Space group Fm-3m (No. 225), 16 atoms in the conventional cell
Cell: a = 7.009 Å
Li ×4 at 0.0000 0.0000 0.0000; neighbours 8 Hg at 3.03 Å, 6 Tb at 3.50 Å
Tb ×4 at 0.5000 0.5000 0.5000; neighbours 8 Hg at 3.03 Å, 6 Li at 3.50 Å
Hg ×8 at 0.2500 0.7500 0.2500; neighbours 4 Li at 3.03 Å, 4 Tb at 3.03 Å
Volume 86.1 Å³ per formula unit, formation energy -50 kcal/mol
Same arrangement of atoms: CaAgHg2, YbSmCd2, CeYIn2, YbHoCd2